Crystal structures (computed, machine-learned potential, ±0.05 eV/atom)

### CuH9C4NO6
Space group Pna2_1 (No. 33), 84 atoms in the conventional cell
Cell: a = 10.475 Å, b = 5.942 Å, c = 14.293 Å
Cu ×4; neighbours 2 O at 1.83–1.86 Å
H ×4; neighbours 1 N at 1.02 Å
H ×4; neighbours 1 O at 1.01 Å
H ×4; neighbours 1 C at 1.10 Å
H ×4; neighbours 1 C at 1.09 Å
H ×4
H ×4; neighbours 1 O at 0.97 Å
H ×4; neighbours 1 C at 1.09 Å
H ×4; neighbours 1 N at 1.02 Å
H ×4
C ×4; neighbours 1 H at 1.10 Å, 2 O at 1.31–1.42 Å
C ×4; neighbours 1 H at 1.09 Å, 2 O at 1.23–1.30 Å
C ×4; neighbours 2 O at 1.32–1.35 Å
C ×4; neighbours 1 H at 1.09 Å, 1 N at 1.35 Å, 2 O at 1.48–1.50 Å
N ×4; neighbours 2 H at 1.02 Å, 1 C at 1.35 Å
O ×4; neighbours 2 C at 1.35–1.48 Å
O ×4; neighbours 2 C at 1.32–1.50 Å
O ×4; neighbours 1 H at 1.01 Å, 1 C at 1.30 Å
O ×4; neighbours 1 C at 1.23 Å, 1 Cu at 1.86 Å
O ×4; neighbours 1 C at 1.31 Å, 1 Cu at 1.83 Å
O ×4; neighbours 1 H at 0.97 Å, 1 C at 1.42 Å
Volume 222.4 Å³ per formula unit, formation energy -0.400 eV/atom

### CuH8C2N4O6
Space group Cc (No. 9), 168 atoms in the conventional cell
Cell: a = 15.538 Å, b = 6.272 Å, c = 17.614 Å, β = 114.18 °
Cu ×4; neighbours 4 O at 1.94–2.47 Å, 2 N at 1.99 Å
Cu ×4; neighbours 3 O at 1.95–2.29 Å, 2 N at 1.99 Å
H ×4; neighbours 1 O at 0.98 Å
H ×4; neighbours 1 O at 0.97 Å
H ×4; neighbours 1 O at 0.98 Å
H ×4; neighbours 1 O at 0.98 Å
H ×4; neighbours 1 O at 0.98 Å
H ×4; neighbours 1 O at 0.98 Å
H ×4; neighbours 1 O at 0.98 Å
H ×4; neighbours 1 O at 0.98 Å
H ×4; neighbours 1 O at 0.98 Å
H ×4; neighbours 1 O at 0.98 Å
H ×4; neighbours 1 O at 0.97 Å
H ×4; neighbours 1 O at 0.97 Å
H ×4; neighbours 1 O at 0.98 Å
H ×4; neighbours 1 O at 0.98 Å
H ×4; neighbours 1 O at 0.98 Å
H ×4; neighbours 1 O at 0.98 Å
C ×4; neighbours 2 O at 1.24–1.28 Å, 1 C at 1.49 Å
C ×4; neighbours 2 O at 1.24–1.27 Å, 1 C at 1.49 Å
C ×4; neighbours 2 N at 1.33 Å, 1 C at 1.49 Å
C ×4; neighbours 2 N at 1.33 Å, 1 C at 1.49 Å
N ×4; neighbours 2 N at 1.32 Å
N ×4; neighbours 2 N at 1.32 Å
N ×4; neighbours 1 N at 1.32 Å, 1 C at 1.33 Å, 1 Cu at 1.99 Å
N ×4; neighbours 1 N at 1.32 Å, 1 C at 1.33 Å, 1 Cu at 1.99 Å
N ×4; neighbours 1 N at 1.33 Å, 1 C at 1.33 Å
N ×4; neighbours 1 N at 1.33 Å, 1 C at 1.33 Å
N ×4; neighbours 2 N at 1.32 Å, 1 Cu at 2.00 Å
N ×4; neighbours 2 N at 1.32 Å, 1 Cu at 2.00 Å
O ×4; neighbours 1 C at 1.24 Å
O ×4; neighbours 1 C at 1.24 Å
O ×4; neighbours 1 C at 1.28 Å, 1 Cu at 2.02 Å
O ×4; neighbours 1 C at 1.27 Å, 1 Cu at 2.02 Å
O ×4; neighbours 2 H at 0.98 Å, 1 Cu at 2.33 Å
O ×4; neighbours 2 H at 0.98 Å, 1 Cu at 2.29 Å
O ×4; neighbours 2 H at 0.98 Å
O ×4; neighbours 2 H at 0.98 Å
O ×4; neighbours 2 H at 0.97 Å
O ×4; neighbours 2 H at 0.97 Å, 1 Cu at 2.47 Å
O ×4; neighbours 2 H at 0.98 Å, 1 Cu at 1.94 Å
O ×4; neighbours 2 H at 0.98 Å, 1 Cu at 1.95 Å
Volume 195.7 Å³ per formula unit, formation energy -0.692 eV/atom

### Cu2H4C4N3O
Space group P2_1 (No. 4), 56 atoms in the conventional cell
Cell: a = 8.473 Å, b = 8.340 Å, c = 9.274 Å, β = 90.70 °
Cu ×2; neighbours 1 H at 1.73 Å, 3 C at 1.92–2.03 Å, 2 Cu at 2.59–3.21 Å
Cu ×2; neighbours 1 H at 1.55 Å, 1 C at 1.86 Å, 2 Cu at 2.59–3.26 Å
Cu ×2; neighbours 1 N at 1.91 Å, 1 C at 2.00 Å, 1 Cu at 3.21 Å
Cu ×2; neighbours 3 N at 1.80–2.02 Å, 1 Cu at 3.26 Å
H ×2; neighbours 1 O at 0.98 Å
H ×2; neighbours 1 C at 1.09 Å
H ×2; neighbours 2 Cu at 1.55–1.73 Å
H ×2; neighbours 1 N at 1.02 Å
H ×2; neighbours 1 C at 1.12 Å
H ×2; neighbours 1 N at 1.03 Å
H ×2; neighbours 1 C at 1.10 Å
H ×2; neighbours 1 C at 1.11 Å
C ×2; neighbours 2 H at 1.09 Å, 1 N at 1.48 Å, 1 C at 1.49 Å
C ×2; neighbours 1 H at 1.11 Å, 1 N at 1.40 Å, 1 C at 1.45 Å, 1 Cu at 2.00 Å
C ×2; neighbours 1 N at 1.17 Å, 1 Cu at 1.92 Å
C ×2; neighbours 1 N at 1.17 Å, 1 C at 1.40 Å
C ×2; neighbours 1 O at 1.34 Å, 2 C at 1.40–1.49 Å
C ×2; neighbours 1 H at 1.12 Å, 1 N at 1.35 Å, 1 Cu at 1.96 Å
C ×2; neighbours 1 N at 1.34 Å, 1 C at 1.45 Å, 1 Cu at 2.03 Å
C ×2; neighbours 1 N at 1.17 Å, 1 Cu at 1.86 Å
N ×2; neighbours 2 H at 1.02 Å, 1 C at 1.48 Å, 1 Cu at 2.02 Å
N ×2; neighbours 2 C at 1.17–1.40 Å
N ×2; neighbours 1 C at 1.17 Å
N ×2; neighbours 1 O at 1.17 Å, 1 Cu at 1.80 Å
N ×2; neighbours 2 C at 1.34 Å, 1 Cu at 1.91 Å
N ×2; neighbours 1 C at 1.17 Å, 1 Cu at 1.94 Å
O ×2; neighbours 1 N at 1.17 Å
O ×2; neighbours 1 H at 0.98 Å, 1 C at 1.34 Å
Volume 163.8 Å³ per formula unit, formation energy 0.325 eV/atom

### CuH12C2N6O12
Space group P2_1/c (No. 14), 66 atoms in the conventional cell
Cell: a = 8.191 Å, b = 8.502 Å, c = 9.296 Å, β = 103.88 °
Cu ×2; neighbours 4 O at 1.95–1.97 Å
H ×4; neighbours 1 N at 1.02 Å
H ×4; neighbours 1 N at 1.03 Å
H ×4; neighbours 1 N at 1.03 Å
H ×4; neighbours 1 C at 1.09 Å
H ×4; neighbours 1 C at 1.08 Å
H ×4; neighbours 1 C at 1.08 Å
C ×4; neighbours 3 H at 1.08 Å, 1 N at 1.48 Å
N ×4; neighbours 3 H at 1.02 Å, 1 C at 1.48 Å
N ×4; neighbours 3 O at 1.22–1.29 Å
N ×4; neighbours 3 O at 1.22–1.29 Å
O ×4; neighbours 1 N at 1.29 Å, 1 Cu at 1.97 Å
O ×4; neighbours 1 N at 1.22 Å
O ×4; neighbours 1 N at 1.25 Å
O ×4; neighbours 1 N at 1.29 Å, 1 Cu at 1.95 Å
O ×4; neighbours 1 N at 1.22 Å
O ×4; neighbours 1 N at 1.25 Å
Volume 314.2 Å³ per formula unit, formation energy -0.397 eV/atom

### CuH14C4N4O8
Space group P2_1/c (No. 14), 62 atoms in the conventional cell
Cell: a = 8.042 Å, b = 8.346 Å, c = 7.953 Å, β = 95.26 °
Cu ×2; neighbours 6 O at 1.97–2.40 Å
H ×4; neighbours 1 N at 1.01 Å
H ×4; neighbours 1 N at 1.01 Å
H ×4; neighbours 1 N at 1.01 Å
H ×4; neighbours 1 N at 1.01 Å
H ×4; neighbours 1 O at 0.98 Å
H ×4; neighbours 1 O at 0.98 Å
H ×4; neighbours 1 C at 1.09 Å
C ×4; neighbours 1 H at 1.09 Å, 2 O at 1.26 Å
C ×4; neighbours 1 O at 1.26 Å, 2 N at 1.34 Å
N ×4; neighbours 2 H at 1.01 Å, 1 C at 1.34 Å
N ×4; neighbours 2 H at 1.01 Å, 1 C at 1.34 Å
O ×4; neighbours 1 C at 1.26 Å, 1 Cu at 1.98 Å
O ×4; neighbours 1 C at 1.26 Å, 1 Cu at 1.97 Å
O ×4; neighbours 1 C at 1.26 Å
O ×4; neighbours 2 H at 0.98 Å, 1 Cu at 2.40 Å
Volume 265.8 Å³ per formula unit, formation energy -0.764 eV/atom

### CuH5C3NO4
Space group P2_1/c (No. 14), 112 atoms in the conventional cell
Cell: a = 9.270 Å, b = 12.416 Å, c = 9.373 Å, β = 102.46 °
Cu ×4; neighbours 5 O at 1.96–2.46 Å, 1 N at 1.99 Å
Cu ×4; neighbours 4 O at 1.97–2.30 Å, 1 N at 1.98 Å
H ×4; neighbours 1 N at 1.02 Å
H ×4; neighbours 1 N at 1.02 Å
H ×4; neighbours 1 N at 1.02 Å
H ×4; neighbours 1 N at 1.02 Å
H ×4; neighbours 1 C at 1.09 Å
H ×4; neighbours 1 C at 1.09 Å
H ×4; neighbours 1 C at 1.09 Å
H ×4; neighbours 1 C at 1.09 Å
H ×4; neighbours 1 C at 1.09 Å
H ×4; neighbours 1 C at 1.09 Å
C ×4; neighbours 2 O at 1.23–1.27 Å, 1 C at 1.54 Å
C ×4; neighbours 2 O at 1.25 Å, 1 C at 1.54 Å
C ×4; neighbours 2 O at 1.25 Å, 1 C at 1.53 Å
C ×4; neighbours 2 O at 1.25–1.26 Å, 1 C at 1.56 Å
C ×4; neighbours 3 H at 1.09 Å, 1 N at 1.48 Å
C ×4; neighbours 3 H at 1.09 Å, 1 N at 1.48 Å
N ×4; neighbours 2 H at 1.02 Å, 1 C at 1.48 Å, 1 Cu at 1.99 Å
N ×4; neighbours 2 H at 1.02 Å, 1 C at 1.48 Å, 1 Cu at 1.98 Å
O ×4; neighbours 1 C at 1.27 Å, 1 Cu at 1.96 Å
O ×4; neighbours 1 C at 1.23 Å, 1 Cu at 2.29 Å
O ×4; neighbours 1 C at 1.26 Å, 1 Cu at 2.02 Å
O ×4; neighbours 1 C at 1.25 Å, 1 Cu at 2.00 Å
O ×4; neighbours 1 C at 1.25 Å, 1 Cu at 1.99 Å
O ×4; neighbours 1 C at 1.26 Å, 1 Cu at 1.99 Å
O ×4; neighbours 1 C at 1.26 Å, 1 Cu at 1.97 Å
O ×4; neighbours 1 C at 1.25 Å, 2 Cu at 2.30–2.46 Å
Volume 131.7 Å³ per formula unit, formation energy -0.704 eV/atom


Crystal structure (±1.2 kcal/mol per atom)

CuH14C4N4O8
Space group P2_1/c (No. 14), 62 atoms in the conventional cell
Cell: a = 8.522 Å, b = 7.536 Å, c = 8.588 Å, β = 92.70 °
Cu ×2; neighbours 4 O at 1.95 Å
H ×4; neighbours 1 N at 1.02 Å
H ×4; neighbours 1 C at 1.09 Å
H ×4; neighbours 1 N at 1.02 Å
H ×4; neighbours 1 O at 0.99 Å
H ×4; neighbours 1 O at 0.97 Å
H ×4; neighbours 1 O at 1.00 Å
H ×4; neighbours 1 C at 1.09 Å
C ×4; neighbours 1 H at 1.09 Å, 2 O at 1.26 Å
C ×4; neighbours 1 H at 1.09 Å, 1 N at 1.27 Å, 1 O at 1.34 Å
N ×4; neighbours 2 H at 1.02 Å, 1 N at 1.42 Å
N ×4; neighbours 1 C at 1.27 Å, 1 N at 1.42 Å
O ×4; neighbours 1 C at 1.26 Å, 1 Cu at 1.95 Å
O ×4; neighbours 1 C at 1.26 Å, 1 Cu at 1.96 Å
O ×4; neighbours 1 H at 1.00 Å, 1 C at 1.34 Å
O ×4; neighbours 2 H at 0.97–0.99 Å
Volume 275.5 Å³ per formula unit, formation energy -424 kcal/mol